Crystal structures (calculated, ±1.2 kcal/mol per atom)

Mg29Ir4
Space group F-43m (No. 216), 396 atoms in the conventional cell
Cell: a = 19.968 Å
Mg ×48 at 0.1594 0.0515 0.0515; neighbours 1 Ir at 2.81 Å, 11 Mg at 2.91–3.50 Å
Mg ×48 at 0.7682 0.1004 0.1004; neighbours 1 Ir at 2.74 Å, 10 Mg at 2.96–3.50 Å
Mg ×48 at 0.2840 0.1072 0.1072; neighbours 2 Ir at 2.75–2.93 Å, 10 Mg at 2.94–3.12 Å
Mg ×48 at 0.5213 0.1529 0.1529; neighbours 2 Ir at 2.67–2.87 Å, 9 Mg at 2.93–3.28 Å
Mg ×48 at 0.5198 0.1930 0.6930; neighbours 1 Ir at 2.88 Å, 11 Mg at 2.94–3.47 Å
Mg ×24 at 0.7500 0.1431 0.7500; neighbours 2 Ir at 2.80 Å, 10 Mg at 2.94–3.02 Å
Mg ×24 at 0.7500 0.1342 0.2500; neighbours 2 Ir at 2.71 Å, 10 Mg at 3.08–3.47 Å
Mg ×24 at 0.0000 0.3211 0.0000; neighbours 10 Mg at 2.93–3.35 Å, 2 Ir at 3.02 Å
Mg ×16 at 0.5513 0.0513 0.0513; neighbours 3 Ir at 2.82 Å, 9 Mg at 2.90–2.93 Å
Mg ×16 at 0.9148 0.4148 0.4148; neighbours 10 Mg at 2.95–3.18 Å
Mg ×4 at 0.5000 0.5000 0.0000; neighbours 16 Mg at 2.95–3.50 Å
Ir ×16 at 0.6508 0.1508 0.6508; neighbours 12 Mg at 2.80–2.93 Å
Ir ×16 at 0.9173 0.4173 0.9173; neighbours 12 Mg at 2.75–3.02 Å
Ir ×16 at 0.6550 0.1550 0.1550; neighbours 9 Mg at 2.67–2.74 Å
Volume 663.5 Å³ per formula unit, formation energy -123 kcal/mol

MgMnIr2
Space group Fm-3m (No. 225), 16 atoms in the conventional cell
Cell: a = 6.071 Å
Mg ×4 at 0.5000 0.0000 0.0000; neighbours 8 Ir at 2.63 Å, 6 Mn at 3.04 Å
Mn ×4 at 0.5000 0.5000 0.0000; neighbours 8 Ir at 2.63 Å, 6 Mg at 3.04 Å
Ir ×8 at 0.7500 0.7500 0.2500; neighbours 4 Mg at 2.63 Å, 4 Mn at 2.63 Å, 6 Ir at 3.04 Å
Volume 55.9 Å³ per formula unit, formation energy -24 kcal/mol